## Crystal structure (computed, ±0.03 eV/atom)

Li7Co3Mn2O12
Space group Pm (No. 6), 24 atoms in the conventional cell
Cell: a = 4.960 Å, b = 2.840 Å, c = 14.156 Å, β = 90.53 °
Li ×1 at 0.0177 0.0000 0.5165; neighbours 6 O at 1.88–2.34 Å
Li ×1 at 0.8174 0.5000 0.8207; neighbours 6 O at 2.02–2.13 Å
Li ×1 at 0.6461 0.0000 0.1595; neighbours 6 O at 2.03–2.25 Å
Li ×1 at 0.3354 0.0000 0.8202; neighbours 6 O at 1.91–2.30 Å
Li ×1 at 0.1661 0.5000 0.1610; neighbours 6 O at 1.97–2.18 Å
Li ×1 at 0.5318 0.5000 0.5257; neighbours 5 O at 1.92–2.32 Å
Li ×1 at 0.6779 0.0000 0.6683; neighbours 6 O at 1.98–2.06 Å
Mn ×1 at 0.9880 0.0000 0.9986; neighbours 6 O at 1.87–1.95 Å
Mn ×1 at 0.8326 0.5000 0.3348; neighbours 6 O at 1.90–1.94 Å
Co ×1 at 0.4896 0.5000 0.9957; neighbours 6 O at 2.01–2.10 Å
Co ×1 at 0.3324 0.0000 0.3333; neighbours 6 O at 1.91–1.95 Å
Co ×1 at 0.1753 0.5000 0.6672; neighbours 6 O at 1.82–1.93 Å
O ×1 at 0.0227 0.0000 0.7394; neighbours 2 Co at 1.91 Å, 4 Li at 1.92–2.10 Å
O ×1 at 0.8445 0.5000 0.0775; neighbours 2 Mn at 1.95 Å, 3 Li at 1.98–2.09 Å, 1 Co at 2.10 Å
O ×1 at 0.6660 0.0000 0.4054; neighbours 2 Mn at 1.93 Å, 1 Co at 1.94 Å, 3 Li at 2.32–2.34 Å
O ×1 at 0.3064 0.0000 0.0785; neighbours 1 Mn at 1.93 Å, 3 Li at 1.97–2.03 Å, 2 Co at 2.06 Å
O ×1 at 0.1663 0.5000 0.4023; neighbours 1 Mn at 1.90 Å, 2 Co at 1.91 Å, 2 Li at 2.28 Å
O ×1 at 0.4720 0.5000 0.7438; neighbours 1 Co at 1.82 Å, 5 Li at 1.91–2.06 Å
O ×1 at 0.9962 0.0000 0.2615; neighbours 2 Mn at 1.94 Å, 1 Co at 1.95 Å, 3 Li at 2.18–2.25 Å
O ×1 at 0.8759 0.5000 0.5891; neighbours 1 Co at 1.84 Å, 5 Li at 1.89–2.06 Å
O ×1 at 0.6805 0.0000 0.9214; neighbours 1 Mn at 1.87 Å, 2 Co at 2.01 Å, 3 Li at 2.13–2.22 Å
O ×1 at 0.3308 0.0000 0.5930; neighbours 4 Li at 1.88–2.02 Å, 2 Co at 1.93 Å
O ×1 at 0.1277 0.5000 0.9250; neighbours 2 Mn at 1.90 Å, 1 Co at 2.05 Å, 3 Li at 2.12–2.30 Å
O ×1 at 0.5006 0.5000 0.2615; neighbours 1 Mn at 1.94 Å, 2 Co at 1.94 Å, 3 Li at 2.15–2.18 Å
Volume 199.4 Å³ per formula unit, formation energy -1.846 eV/atom